# Lowest-energy products of mixtures of solids, 0 K (calculated)

PbI2 + Eu = Pb + EuI2
Formation energies (eV): PbI2 -1.81; Eu 0.00; Pb 0.00; EuI2 -5.78.
ΔE = 1×(0.00) + 1×(-5.78) − 1×(-1.81) − 1×(0.00) = -3.97 ± 0.08 eV

3 As2Te3 + 6 Tb = 5 As + TbAs + Tb5Te9
Formation energies (eV): As2Te3 -0.04; Tb 0.00; As 0.00; TbAs -3.49; Tb5Te9 -21.03.
ΔE = 5×(0.00) + 1×(-3.49) + 1×(-21.03) − 3×(-0.04) − 6×(0.00) = -24.40 ± 0.8 eV

ErN + Zn: no products of lower energy found

9 Sb2Te3 + 18 Ce = 10 Sb + Ce10Te19 + 8 CeSbTe
Formation energies (eV): Sb2Te3 -0.579; Ce 0.000; Sb 0.000; Ce10Te19 -46.351; CeSbTe -4.301.
ΔE = 10×(0.000) + 1×(-46.351) + 8×(-4.301) − 9×(-0.579) − 18×(0.000) ≈ -75.55 ± 1.5 eV


10 HF + 2 Nb -> 5 H2 + 2 NbF5   -5.21 ± 1.2 eV
OsCl4 + MnCl2: no products of lower energy found
AlN + Li3N -> Li3AlN2   -0.89 ± 0.2 eV


HfO2 + Np: no products of lower energy found

GeF4 + PuF4: no products of lower energy found

Pm2S3 + Bi: no products of lower energy found

ZnF2 + W: no products of lower energy found


CO2 + Cu: no products of lower energy found
PbS + Ag2S: no products of lower energy found
RuSe2 + Hf -> Ru + HfSe2   −2.92 ± 0.15 eV
TmCl3 + WCl4: no products of lower energy found
CsBr + TmBr3: no products of lower energy found
Ce2O3 + Cd: no products of lower energy found
MnTe + 3 Be -> Be2Mn + BeTe   −0.63 ± 0.19 eV
US3 + Tb2S3: no products of lower energy found


Rh2O3 + 6 Cs ⟶ 2 Rh + 3 Cs2O   -604 ± 20 kJ/mol
EuO + ThO2: no products of lower energy found
ErCl3 + Al: no products of lower energy found
Ho2Se3 + 2 K ⟶ 2 HoSe + K2Se   -114 ± 30 kJ/mol


AlF3 + NbF5: no products of lower energy found
ZrSe2 + La2Se3 = La2ZrSe5   -41 ± 20 kJ/mol
7 In2Te3 + 10 CrTe3 = 2 Cr5Te8 + 7 In2Te5   -15 ± 120 kJ/mol
BeI2 + 2 Cs = Be + 2 CsI   -486 ± 10 kJ/mol
YBr3 + 3 Cs = Y + 3 CsBr   -366 ± 13 kJ/mol
ScCl3 + SbCl5: no products of lower energy found
CuCl2 + Ca = Cu + CaCl2   -583 ± 8 kJ/mol
HfI4 + 2 Mg = Hf + 2 MgI2   -239 ± 13 kJ/mol